# Nd–H compounds (calculated, ±1.2 kcal/mol per atom of the compound)

| compound | H per Nd | formation energy per Nd (kcal/mol) | formation energy per H (kcal/mol) |
| --- | --- | --- | --- |
| NdH2 | 2.00 | -48 | -24 |
| Nd2H5 | 2.50 | -54 | -22 |
| NdH3 | 3.00 | -58 | -19 |

4 NdH2 + H2 -> 2 Nd2H5: -23 ± 17 kcal/mol, or -12 per H
2 Nd2H5 + H2 → 4 NdH3: -15 ± 20 kcal/mol, or -8 per H

---

# Nd–O compounds (±0.03 eV per atom of the compound)

compound  O per Nd  formation energy per Nd (eV)  formation energy per O (eV)
NdO       1.00      −6.21                         −6.21
Nd2O3     1.50      −9.36                         −6.24
NdO2      2.00      −9.60                         −4.80

4 NdO + O2 -> 2 Nd2O3: −12.59 ± 0.2 eV, or −6.30 per O

---

# Nd–Te compounds (±0.7 kcal/mol per atom of the compound)

| compound | Te per Nd | formation energy per Nd (kcal/mol) | formation energy per Te (kcal/mol) |
| --- | --- | --- | --- |
| NdTe | 1.00 | -78 | -78 |
| Nd3Te4 | 1.33 | -93 | -70 |
| Nd2Te3 | 1.50 | -99 | -66 |
| NdTe2 | 2.00 | -103 | -52 |
| Nd2Te5 | 2.50 | -106 | -42 |
| NdTe3 | 3.00 | -108 | -36 |

3 NdTe + Te -> Nd3Te4: -46 ± 6 kcal/mol, or -46 per Te
2 Nd3Te4 + Te → 3 Nd2Te3: -36 ± 13 kcal/mol, or -36 per Te
Nd2Te3 + Te → 2 NdTe2: -8 ± 5 kcal/mol, or -8 per Te